# Crystal structures (calculated, ±1.2 kcal/mol per atom)

SrMgNiP2O8
Space group P-1 (No. 2), 26 atoms in the conventional cell
Cell: a = 5.439 Å, b = 6.722 Å, c = 9.140 Å, α = 110.65 °, β = 101.04 °, γ = 98.05 °
Sr ×2 at 0.2565 0.8004 0.0564; neighbours 9 O at 2.51–3.33 Å
Mg ×2 at 0.9919 0.4016 0.6563; neighbours 5 O at 2.00–2.27 Å
Ni ×2 at 0.6422 0.8547 0.5596; neighbours 6 O at 1.96–2.21 Å
P ×2 at 0.3932 0.4271 0.2408; neighbours 4 O at 1.52–1.55 Å
P ×2 at 0.8445 0.0272 0.3037; neighbours 4 O at 1.51–1.56 Å
O ×2 at 0.8364 0.5466 0.8741; neighbours 1 P at 1.54 Å, 1 Mg at 2.27 Å, 2 Sr at 2.52–2.63 Å
O ×2 at 0.6496 0.4793 0.2013; neighbours 1 P at 1.53 Å, 1 Mg at 2.00 Å, 1 Sr at 2.64 Å
O ×2 at 0.6561 0.8031 0.7624; neighbours 1 P at 1.52 Å, 1 Ni at 1.99 Å, 1 Sr at 2.51 Å
O ×2 at 0.9548 0.1160 0.6886; neighbours 1 P at 1.56 Å, 1 Mg at 2.03 Å, 1 Ni at 2.07 Å, 1 Sr at 2.71 Å
O ×2 at 0.0036 0.7382 0.5782; neighbours 1 P at 1.56 Å, 1 Mg at 2.02 Å, 1 Ni at 2.21 Å
O ×2 at 0.2534 0.9984 0.8691; neighbours 1 P at 1.51 Å, 3 Sr at 2.51–3.33 Å
O ×2 at 0.3839 0.5930 0.4065; neighbours 1 P at 1.55 Å, 1 Ni at 1.96 Å, 1 Mg at 2.02 Å
O ×2 at 0.6192 0.9539 0.3681; neighbours 1 P at 1.55 Å, 2 Ni at 2.07–2.09 Å, 1 Sr at 2.88 Å
Volume 149.5 Å³ per formula unit, formation energy -835 kcal/mol

Ca2BeEuO5
Space group Pnma (No. 62), 36 atoms in the conventional cell
Cell: a = 9.225 Å, b = 7.192 Å, c = 6.267 Å
Ca ×8 at 0.6712 0.0256 0.0769; neighbours 9 O at 2.36–2.69 Å
Eu ×4 at 0.5313 0.2500 0.5826; neighbours 8 O at 2.26–2.68 Å
Be ×4 at 0.8853 0.2500 0.3060; neighbours 4 O at 1.59–1.70 Å
O ×4 at 0.7830 0.2500 0.7953; neighbours 2 Eu at 2.42–2.68 Å, 4 Ca at 2.45–2.60 Å
O ×4 at 0.7145 0.2500 0.3441; neighbours 1 Be at 1.59 Å, 1 Eu at 2.26 Å, 4 Ca at 2.36–2.68 Å
O ×4 at 0.9724 0.2500 0.5444; neighbours 1 Be at 1.70 Å, 4 Ca at 2.39–2.56 Å, 1 Eu at 2.40 Å
O ×8 at 0.9280 0.0583 0.1900; neighbours 1 Be at 1.61 Å, 2 Eu at 2.35–2.39 Å, 3 Ca at 2.48–2.69 Å
Volume 103.9 Å³ per formula unit, formation energy -626 kcal/mol

MgPr2Se4
Space group Pnma (No. 62), 28 atoms in the conventional cell
Cell: a = 14.358 Å, b = 8.479 Å, c = 6.896 Å
Pr ×4 at 0.5000 0.5000 0.5000; neighbours 6 Se at 2.92–2.96 Å
Pr ×4 at 0.2696 0.2500 0.9872; neighbours 6 Se at 2.92–2.99 Å
Mg ×4 at 0.4035 0.7500 0.9129; neighbours 4 Se at 2.51–2.59 Å
Se ×8 at 0.3282 0.5145 0.7364; neighbours 1 Mg at 2.58 Å, 3 Pr at 2.95–2.99 Å
Se ×4 at 0.4322 0.2500 0.2418; neighbours 1 Mg at 2.59 Å, 3 Pr at 2.92 Å
Se ×4 at 0.4099 0.7500 0.2768; neighbours 1 Mg at 2.51 Å, 3 Pr at 2.92–2.96 Å
Volume 209.9 Å³ per formula unit, formation energy -311 kcal/mol

MnP2O7
Space group P-1 (No. 2), 20 atoms in the conventional cell
Cell: a = 4.650 Å, b = 6.699 Å, c = 7.736 Å, α = 91.27 °, β = 92.51 °, γ = 105.77 °
Mn ×1 at 0.0000 0.0000 0.0000; neighbours 6 O at 1.86–1.88 Å
Mn ×1 at 0.5000 0.5000 0.5000; neighbours 6 O at 1.86–1.88 Å
P ×2 at 0.5289 0.1385 0.7622; neighbours 4 O at 1.51–1.59 Å
P ×2 at 0.1098 0.7451 0.6897; neighbours 4 O at 1.51–1.59 Å
O ×2 at 0.3625 0.1646 0.9217; neighbours 1 P at 1.52 Å, 1 Mn at 1.88 Å
O ×2 at 0.0418 0.7638 0.8792; neighbours 1 P at 1.52 Å, 1 Mn at 1.88 Å
O ×2 at 0.8059 0.0668 0.8030; neighbours 1 P at 1.52 Å, 1 Mn at 1.86 Å
O ×2 at 0.2896 0.5884 0.6755; neighbours 1 P at 1.51 Å, 1 Mn at 1.88 Å
O ×2 at 0.6249 0.3313 0.6581; neighbours 1 P at 1.51 Å, 1 Mn at 1.86 Å
O ×2 at 0.3120 0.9657 0.6377; neighbours 2 P at 1.59 Å
O ×2 at 0.8430 0.7127 0.5624; neighbours 1 P at 1.51 Å, 1 Mn at 1.86 Å
Volume 115.8 Å³ per formula unit, formation energy -517 kcal/mol

LiTl
Space group P6_3mc (No. 186), 8 atoms in the conventional cell
Cell: a = 4.707 Å, c = 8.544 Å
Li ×2 at 0.6667 0.3333 0.9535; neighbours 4 Li at 2.87–3.06 Å, 7 Tl at 2.97–3.10 Å
Li ×2 at 0.3333 0.6667 0.1181; neighbours 7 Tl at 2.71–3.13 Å, 4 Li at 2.87–3.06 Å
Tl ×2 at 0.0000 0.0000 0.6279; neighbours 6 Li at 2.72–3.10 Å, 3 Tl at 3.09 Å
Tl ×2 at 0.6667 0.3333 0.3005; neighbours 8 Li at 2.71–3.13 Å, 3 Tl at 3.09 Å
Volume 41.0 Å³ per formula unit, formation energy -10 kcal/mol

Na2FeCPO7
Space group P2_1/c (No. 14), 48 atoms in the conventional cell
Cell: a = 5.158 Å, b = 6.408 Å, c = 17.517 Å, β = 90.57 °
Na ×4 at 0.2470 0.2590 0.0364; neighbours 7 O at 2.31–3.03 Å
Na ×4 at 0.7562 0.9633 0.1310; neighbours 7 O at 2.22–2.85 Å
Fe ×4 at 0.2174 0.6726 0.1714; neighbours 6 O at 1.94–2.11 Å
P ×4 at 0.2866 0.1818 0.2129; neighbours 4 O at 1.52–1.54 Å
C ×4 at 0.2704 0.7496 0.0336; neighbours 3 O at 1.25–1.30 Å
O ×4 at 0.7054 0.1735 0.0316; neighbours 1 C at 1.25 Å, 4 Na at 2.22–3.03 Å
O ×4 at 0.0465 0.7064 0.0631; neighbours 1 C at 1.30 Å, 1 Fe at 2.10 Å, 2 Na at 2.31–2.53 Å
O ×4 at 0.4674 0.7065 0.0778; neighbours 1 C at 1.30 Å, 1 Fe at 2.11 Å, 2 Na at 2.40–2.51 Å
O ×4 at 0.2180 0.9926 0.1636; neighbours 1 P at 1.53 Å, 1 Fe at 2.05 Å, 3 Na at 2.45–2.85 Å
O ×4 at 0.2340 0.3715 0.1615; neighbours 1 P at 1.54 Å, 1 Fe at 1.94 Å, 1 Na at 2.31 Å
O ×4 at 0.8721 0.6935 0.2142; neighbours 1 P at 1.52 Å, 1 Fe at 1.94 Å, 1 Na at 2.34 Å
O ×4 at 0.5761 0.1722 0.2350; neighbours 1 P at 1.54 Å, 1 Fe at 1.95 Å, 1 Na at 2.45 Å
Volume 144.7 Å³ per formula unit, formation energy -589 kcal/mol

# Crystal structures (±0.03 eV per atom)

La3Al2Ga3SnO14
Space group P321 (No. 150), 23 atoms in the conventional cell
Cell: a = 8.211 Å, c = 5.105 Å
La ×3 at 0.5713 0.5713 0.0000; neighbours 8 O at 2.42–2.89 Å
Al ×2 at 0.3333 0.6667 0.4628; neighbours 4 O at 1.73–1.76 Å
Ga ×3 at 0.2472 0.2472 0.5000; neighbours 4 O at 1.83–1.86 Å
Sn ×1 at 0.0000 0.0000 0.0000; neighbours 6 O at 2.04 Å
O ×2 at 0.6667 0.3333 0.1979; neighbours 1 Al at 1.73 Å, 3 La at 2.64 Å
O ×6 at 0.4642 0.3107 0.6893; neighbours 1 Al at 1.76 Å, 1 Ga at 1.86 Å, 2 La at 2.45–2.89 Å
O ×6 at 0.8568 0.7724 0.2400; neighbours 1 Ga at 1.83 Å, 1 Sn at 2.04 Å, 1 La at 2.42 Å
Volume 298.1 Å³ per formula unit, formation energy −69.97 eV per formula unit

Li7CoMn4O12
Space group C2 (No. 5), 48 atoms in the conventional cell
Cell: a = 5.060 Å, b = 8.469 Å, c = 9.586 Å, β = 98.05 °
Li ×4 at 0.2569 0.6685 0.7740; neighbours 6 O at 1.96–2.28 Å
Li ×4 at 0.2698 0.3260 0.7728; neighbours 6 O at 1.93–2.29 Å
Li ×4 at 0.7960 0.5050 0.7786; neighbours 5 O at 1.93–2.23 Å
Li ×2 at 0.0000 0.6672 0.0000; neighbours 6 O at 2.05–2.11 Å
Mn ×2 at 0.0000 0.9993 0.0000; neighbours 6 O at 1.91–1.92 Å
Mn ×2 at 0.0000 0.4999 0.5000; neighbours 6 O at 1.88–1.93 Å, 2 Mn at 2.80 Å
Mn ×2 at 0.0000 0.1697 0.5000; neighbours 6 O at 1.91–2.17 Å, 1 Mn at 2.80 Å
Mn ×2 at 0.0000 0.8314 0.5000; neighbours 6 O at 1.92–2.16 Å, 1 Mn at 2.81 Å
Co ×2 at 0.0000 0.3331 0.0000; neighbours 6 O at 1.93–1.96 Å
O ×4 at 0.1120 0.1642 0.8860; neighbours 1 Mn at 1.91 Å, 1 Co at 1.93 Å, 4 Li at 1.96–2.11 Å
O ×4 at 0.1004 0.6642 0.3824; neighbours 3 Mn at 1.90–2.17 Å, 3 Li at 2.17–2.19 Å
O ×4 at 0.1460 0.8444 0.8874; neighbours 1 Mn at 1.91 Å, 4 Li at 1.93–2.07 Å, 1 Co at 1.96 Å
O ×4 at 0.1015 0.3370 0.3847; neighbours 3 Mn at 1.88–2.16 Å, 3 Li at 2.23–2.27 Å
O ×4 at 0.1529 0.4904 0.8889; neighbours 1 Mn at 1.92 Å, 4 Li at 1.93–2.05 Å, 1 Co at 1.93 Å
O ×4 at 0.6446 0.5004 0.3974; neighbours 3 Mn at 1.93 Å, 2 Li at 2.28 Å
Volume 203.4 Å³ per formula unit, formation energy −49.98 eV per formula unit

Cs3Nb2I9
Space group P6_3/mmc (No. 194), 28 atoms in the conventional cell
Cell: a = 8.157 Å, c = 19.342 Å
Cs ×2 at 0.0000 0.0000 0.7500; neighbours 12 I at 3.90–4.08 Å
Cs ×4 at 0.6667 0.3333 0.9303; neighbours 12 I at 3.88–4.15 Å
Nb ×4 at 0.6667 0.3333 0.1778; neighbours 1 Nb at 2.79 Å, 6 I at 2.83 Å
I ×6 at 0.5078 0.0156 0.7500; neighbours 2 Nb at 2.83 Å, 4 Cs at 4.08–4.15 Å
I ×12 at 0.1707 0.3415 0.9081; neighbours 1 Nb at 2.84 Å, 4 Cs at 3.88–4.10 Å
Volume 557.3 Å³ per formula unit, formation energy −15.74 eV per formula unit